## Isostructural HoE2Si2, E = Fe, Ru and Os, I4/mmm (No. 139) (computed, from a machine-learned potential, ±0.05 eV/atom)

- HoFe2Si2: a 3.915 Å, c 9.688 Å, volume per formula unit 74.2 Å³, energy of formation -0.624 eV/atom
- HoRu2Si2: a 4.150 Å, c 9.429 Å, volume per formula unit 81.2 Å³, energy of formation -0.892 eV/atom
- HoOs2Si2: a 4.138 Å, c 9.568 Å, volume per formula unit 81.9 Å³, energy of formation -0.694 eV/atom

* * *

## Isostructural HoQ5, Q = Fe, Co, Ni and Cu, P6/mmm (No. 191) (±1.2 kcal/mol per atom)

compound	a (Å)	c (Å)	volume per formula unit (Å³)	shortest distance from Q (Å)	formation energy from the elements (kcal/mol)
HoFe5	5.038	3.960	87.0	2.46	-2
HoCo5	4.907	3.945	82.3	2.43	-15
HoNi5	4.844	3.937	80.0	2.41	-43
HoCu5	4.994	4.072	87.9	2.49	-24

* * *

## Isostructural ECoIn5, E = La, Pr, Nd, Ho and Tm, P4/mmm (No. 123) (±5 kJ/mol per atom)

LaCoIn5: a 4.597 Å; c 7.567 Å; E–In distance 3.25 Å; formation energy -265 kJ/mol. PrCoIn5: a 4.558 Å; c 7.484 Å; E–In distance 3.22 Å; formation energy -275 kJ/mol. NdCoIn5: a 4.548 Å; c 7.467 Å; E–In distance 3.22 Å; formation energy -273 kJ/mol. HoCoIn5: a 4.502 Å; c 7.367 Å; E–In distance 3.18 Å; formation energy -248 kJ/mol. TmCoIn5: a 4.494 Å; c 7.348 Å; E–In distance 3.17 Å; formation energy -232 kJ/mol.

* * *

## Isostructural LErIn2, L = La, Nd, Sm and Ho, Fm-3m (No. 225) (±1.2 kcal/mol per atom)

{"compound": "LaErIn2", "a (Å)": "7.619", "L–In distance (Å)": "3.30", "formation energy (kcal/mol)": "-53"}
{"compound": "NdErIn2", "a (Å)": "7.504", "L–In distance (Å)": "3.25", "formation energy (kcal/mol)": "-55"}
{"compound": "SmErIn2", "a (Å)": "7.474", "L–In distance (Å)": "3.24", "formation energy (kcal/mol)": "-55"}
{"compound": "HoErIn2", "a (Å)": "7.384", "L–In distance (Å)": "3.20", "formation energy (kcal/mol)": "-54"}